Crystal structure (computed, ±3 kJ/mol per atom)

### Na2CaLaPS2O12
Space group Cc (No. 9), 228 atoms in the conventional cell
Cell: a = 15.879 Å, b = 9.149 Å, c = 22.387 Å, β = 91.38 °
Na ×4; neighbours 7 O at 2.23–2.75 Å
Na ×4; neighbours 7 O at 2.26–2.57 Å
Na ×4; neighbours 8 O at 2.35–3.00 Å
Na ×4; neighbours 5 O at 2.27–2.50 Å
Na ×4; neighbours 6 O at 2.35–2.76 Å
Na ×4; neighbours 6 O at 2.35–2.83 Å
Ca ×4; neighbours 6 O at 2.22–2.43 Å
Ca ×4; neighbours 7 O at 2.30–2.66 Å
Ca ×4; neighbours 7 O at 2.37–2.65 Å
La ×4; neighbours 8 O at 2.30–2.79 Å
La ×4; neighbours 8 O at 2.33–2.90 Å
La ×4; neighbours 7 O at 2.33–2.63 Å
P ×4; neighbours 4 O at 1.52–1.56 Å
P ×4; neighbours 4 O at 1.52–1.54 Å
P ×4; neighbours 4 O at 1.51–1.57 Å
S ×4; neighbours 4 O at 1.46–1.50 Å
S ×4; neighbours 4 O at 1.46–1.48 Å
S ×4; neighbours 4 O at 1.46–1.49 Å
S ×4; neighbours 4 O at 1.45–1.50 Å
S ×4; neighbours 4 O at 1.46–1.49 Å
S ×4; neighbours 4 O at 1.46 Å
O ×4; neighbours 1 P at 1.53 Å, 1 Ca at 2.33 Å, 1 Na at 2.38 Å
O ×4; neighbours 1 S at 1.46 Å, 1 La at 2.49 Å
O ×4; neighbours 1 S at 1.48 Å, 1 Ca at 2.34 Å, 1 La at 2.79 Å
O ×4; neighbours 1 P at 1.55 Å, 1 La at 2.30 Å, 1 Na at 2.40 Å
O ×4; neighbours 1 S at 1.46 Å, 1 La at 2.59 Å
O ×4; neighbours 1 S at 1.50 Å, 1 Ca at 2.40 Å, 1 Na at 2.44 Å, 1 La at 2.61 Å
O ×4; neighbours 1 S at 1.46 Å, 1 Ca at 2.32 Å
O ×4; neighbours 1 S at 1.50 Å, 1 Na at 2.47 Å, 1 Ca at 2.47 Å, 1 La at 2.71 Å
O ×4; neighbours 1 P at 1.54 Å, 1 Na at 2.23 Å, 1 Ca at 2.44 Å, 1 La at 2.75 Å
O ×4; neighbours 1 S at 1.48 Å, 1 La at 2.39 Å
O ×4; neighbours 1 P at 1.54 Å, 1 La at 2.33 Å, 1 Ca at 2.66 Å
O ×4; neighbours 1 S at 1.47 Å, 1 Na at 2.35 Å, 1 La at 2.57 Å
O ×4; neighbours 1 S at 1.46 Å, 1 Ca at 2.39 Å, 1 Na at 3.00 Å
O ×4; neighbours 1 S at 1.48 Å, 1 Ca at 2.41 Å, 1 La at 2.90 Å
O ×4; neighbours 1 P at 1.53 Å, 2 Na at 2.26–2.49 Å, 1 Ca at 2.44 Å
O ×4; neighbours 1 S at 1.49 Å, 1 Na at 2.31 Å, 1 La at 2.50 Å
O ×4; neighbours 1 P at 1.57 Å, 1 La at 2.33 Å, 1 Na at 2.49 Å, 1 Ca at 2.65 Å
O ×4; neighbours 1 S at 1.46 Å, 1 La at 2.40 Å
O ×4; neighbours 1 S at 1.47 Å, 1 Ca at 2.36 Å, 1 Na at 2.38 Å
O ×4; neighbours 1 P at 1.51 Å, 1 Ca at 2.22 Å, 1 Na at 2.47 Å
O ×4; neighbours 1 S at 1.47 Å, 2 Na at 2.36–2.60 Å, 1 Ca at 2.43 Å
O ×4; neighbours 1 S at 1.49 Å, 2 Na at 2.48–2.50 Å, 1 La at 2.53 Å
O ×4; neighbours 1 S at 1.45 Å, 1 La at 2.40 Å
O ×4; neighbours 1 P at 1.54 Å, 2 Na at 2.27–2.57 Å, 1 La at 2.42 Å
O ×4; neighbours 1 P at 1.52 Å, 1 Ca at 2.30 Å, 1 Na at 2.38 Å
O ×4; neighbours 1 S at 1.47 Å, 2 Na at 2.44–2.49 Å, 1 Ca at 2.53 Å
O ×4; neighbours 1 S at 1.46 Å, 2 Na at 2.35–2.58 Å, 1 Ca at 2.43 Å
O ×4; neighbours 1 S at 1.47 Å, 1 La at 2.44 Å, 1 Na at 2.76 Å
O ×4; neighbours 1 S at 1.48 Å, 2 Na at 2.42–2.47 Å, 1 La at 2.58 Å
O ×4; neighbours 1 P at 1.54 Å, 2 Na at 2.35–2.44 Å, 1 La at 2.43 Å
O ×4; neighbours 1 S at 1.46 Å, 1 Na at 2.35 Å, 1 Ca at 2.37 Å
O ×4; neighbours 1 P at 1.52 Å, 1 Ca at 2.37 Å, 2 Na at 2.39–2.44 Å
O ×4; neighbours 1 S at 1.46 Å, 2 Na at 2.39–2.45 Å, 1 Ca at 2.39 Å
O ×4; neighbours 1 P at 1.56 Å, 1 La at 2.34 Å, 2 Na at 2.45–2.70 Å
O ×4; neighbours 1 S at 1.48 Å, 1 La at 2.63 Å, 1 Na at 2.83 Å
O ×4; neighbours 1 S at 1.48 Å, 2 Na at 2.42–2.75 Å, 1 La at 2.50 Å
Volume 271.0 Å³ per formula unit, formation energy -4682 kJ/mol